Relaxed crystal structures (calculated, machine-learned potential, ±0.05 eV/atom)

KCrH18N6Cl4O8
Space group R-3m (No. 166), 114 atoms in the conventional cell
Cell: a = 6.926 Å, c = 26.977 Å
K ×3 at 0.0000 0.0000 0.5000
Cr ×3 at 0.3333 0.6667 0.6667
H ×36 at 0.9729 0.3693 0.3981
H ×18 at 0.9118 0.4559 0.6480
N ×18 at 0.4774 0.5226 0.6244
Cl ×6 at 0.6667 0.3333 0.5174
Cl ×6 at 0.0000 0.0000 0.6183
O ×6 at 0.6667 0.3333 0.4642
O ×18 at 0.2203 0.4406 0.4644
Volume 373.6 Å³ per formula unit, formation energy −0.561 eV/atom

Cs3CoCl5
Space group I4/mcm (No. 140), 36 atoms in the conventional cell
Cell: a = 9.068 Å, c = 14.443 Å
Cs ×4 at 0.0000 0.0000 0.2500
Cs ×8 at 0.1620 0.6620 0.5000
Co ×4 at 0.5000 0.0000 0.2500
Cl ×4 at 0.0000 0.0000 0.5000
Cl ×16 at 0.6423 0.1423 0.3429
Volume 296.9 Å³ per formula unit, formation energy −1.960 eV/atom

Li3V2P3O12
Space group C2/c (No. 15), 80 atoms in the conventional cell
Cell: a = 11.477 Å, b = 12.325 Å, c = 6.283 Å, β = 114.01 °
Li ×4 at 0.5000 0.7899 0.2500
Li ×4 at 0.5000 0.0000 0.5000
Li ×4 at 0.5000 0.5321 0.2500
V ×8 at 0.7834 0.1620 0.3643
P ×8 at 0.2349 0.1023 0.6319
P ×4 at 0.5000 0.7911 0.7500
O ×8 at 0.1682 0.8359 0.8998
O ×8 at 0.1552 0.9978 0.6051
O ×8 at 0.2210 0.8235 0.3224
O ×8 at 0.6255 0.9159 0.3024
O ×8 at 0.3972 0.8689 0.7608
O ×8 at 0.4573 0.7206 0.5309
Volume 203.0 Å³ per formula unit, formation energy −2.615 eV/atom

CaGaSn
Space group P6_3/mmc (No. 194), 12 atoms in the conventional cell
Cell: a = 4.449 Å, c = 17.573 Å
Ca ×2 at 0.0000 0.0000 0.0000
Ca ×2 at 0.0000 0.0000 0.7500
Ga ×4 at 0.6667 0.3333 0.8342
Sn ×4 at 0.6667 0.3333 0.3859
Volume 75.3 Å³ per formula unit, formation energy −0.553 eV/atom